# Relaxed crystal structures (calculated, machine-learned potential, ±1.5 kcal/mol per atom)

### CeNi
Space group Cmcm (No. 63), 8 atoms in the conventional cell
Cell: a = 3.717 Å, b = 10.640 Å, c = 4.347 Å
Ce ×4 at 0.0000 0.8641 0.7500; neighbours 7 Ni at 2.93–3.04 Å, 10 Ce at 3.62–4.35 Å
Ni ×4 at 0.0000 0.5780 0.7500; neighbours 2 Ni at 2.73 Å, 7 Ce at 2.93–3.04 Å
Volume 43.0 Å³ per formula unit, formation energy -17 kcal/mol

### InIO5
Space group Pnma (No. 62), 56 atoms in the conventional cell
Cell: a = 8.256 Å, b = 7.094 Å, c = 13.822 Å
In ×4 at 0.0000 0.5000 0.5000; neighbours 6 O at 2.07–2.36 Å
In ×4 at 0.0000 0.0000 0.0000; neighbours 6 O at 2.07–2.33 Å
I ×4 at 0.9760 0.2500 0.2650; neighbours 4 O at 1.77–2.42 Å
I ×4 at 0.0330 0.7500 0.2314; neighbours 3 O at 1.78–1.84 Å
O ×4 at 0.1133 0.2500 0.0378; neighbours 2 In at 2.07 Å
O ×4 at 0.8841 0.2500 0.5328; neighbours 2 In at 2.07 Å
O ×8 at 0.9688 0.9449 0.1524; neighbours 1 I at 1.84 Å, 1 In at 2.16 Å
O ×8 at 0.0225 0.4464 0.3471; neighbours 1 I at 1.84 Å, 1 In at 2.16 Å
O ×4 at 0.7620 0.2500 0.2740; neighbours 2 I at 1.77–2.42 Å
O ×8 at 0.7522 0.1573 0.0006; neighbours 1 O at 1.32 Å, 2 In at 2.33–2.36 Å
O ×4 at 0.2430 0.7500 0.2023; neighbours 1 I at 1.78 Å
Volume 101.2 Å³ per formula unit, formation energy -95 kcal/mol

### ThPt
Space group Cmcm (No. 63), 8 atoms in the conventional cell
Cell: a = 3.895 Å, b = 11.078 Å, c = 4.454 Å
Th ×4 at 0.5000 0.1366 0.7500; neighbours 7 Pt at 3.00–3.20 Å, 10 Th at 3.76–4.45 Å
Pt ×4 at 0.5000 0.4073 0.7500; neighbours 7 Th at 3.00–3.20 Å, 2 Pt at 3.03 Å
Volume 48.1 Å³ per formula unit, formation energy -54 kcal/mol